Relaxed crystal structures (calculated, from a machine-learned potential, ±0.05 eV/atom)

### Cu2YBi2Se2O4
Space group I4/mmm (No. 139), 22 atoms in the conventional cell
Cell: a = 3.839 Å, c = 24.503 Å
Y ×2 at 0.5000 0.5000 0.5000; neighbours 8 O at 2.36 Å
Cu ×4 at 0.5000 0.0000 0.7500; neighbours 4 Se at 2.45 Å
Bi ×4 at 0.5000 0.5000 0.8986; neighbours 4 O at 2.22 Å, 4 Se at 3.45 Å
Se ×4 at 0.0000 0.0000 0.8120; neighbours 4 Cu at 2.45 Å, 4 Bi at 3.45 Å
O ×8 at 0.0000 0.5000 0.5561; neighbours 2 Bi at 2.22 Å, 2 Y at 2.36 Å
Volume 180.6 Å³ per formula unit, formation energy -1.533 eV/atom

---

### Mg2Sn
Space group C2/m (No. 12), 12 atoms in the conventional cell
Cell: a = 11.312 Å, b = 3.271 Å, c = 8.014 Å, β = 111.17 °
Mg ×4 at 0.3367 0.5000 0.3714; neighbours 5 Sn at 3.05–3.20 Å, 6 Mg at 3.27–3.52 Å
Mg ×4 at 0.1430 0.0000 0.0256; neighbours 8 Mg at 3.07–3.28 Å, 4 Sn at 3.11 Å
Sn ×4 at 0.0509 0.5000 0.2859; neighbours 9 Mg at 3.05–3.20 Å, 2 Sn at 3.27 Å
Volume 69.1 Å³ per formula unit, formation energy -0.108 eV/atom

---

### K3Be3B3P6O25
Space group P1 (No. 1), 160 atoms in the conventional cell
Cell: a = 12.407 Å, b = 12.431 Å, c = 12.438 Å, α = 89.99 °, β = 89.99 °, γ = 89.62 °
K: neighbours 9 to 12 O at 2.62–3.51 Å
Be: neighbours 4 O at 1.58–1.65 Å
B: neighbours 4 O at 1.45–1.48 Å
P: neighbours 4 O at 1.49–1.57 Å
O: neighbours 0 to 1 P at 1.49–1.57 Å, 0 to 1 Be at 1.58–1.65 Å, 0 to 2 K at 2.62–3.51 Å, 0 to 1 B at 1.45–1.48 Å
Volume 479.6 Å³ per formula unit, formation energy -2.618 eV/atom

---

### CaCo2Te3Cl2O8
Space group P2_1/c (No. 14), 64 atoms in the conventional cell
Cell: a = 6.548 Å, b = 8.920 Å, c = 18.455 Å, β = 101.98 °
Ca ×4 at 0.9881 0.6279 0.7256; neighbours 9 O at 2.35–3.14 Å
Co ×4 at 0.4382 0.7581 0.3247; neighbours 5 O at 2.04–2.14 Å, 1 Cl at 2.47 Å
Co ×4 at 0.3015 0.9474 0.6840; neighbours 5 O at 2.00–2.14 Å, 1 Cl at 2.39 Å
Te ×4 at 0.9401 0.7813 0.8952; neighbours 3 O at 1.88 Å
Te ×4 at 0.7574 0.5758 0.1184; neighbours 3 O at 1.85–1.91 Å
Te ×4 at 0.4247 0.8992 0.1350; neighbours 4 O at 1.87–2.30 Å
Cl ×4 at 0.4356 0.1954 0.0433; neighbours 1 Co at 2.47 Å
Cl ×4 at 0.2095 0.6080 0.0543; neighbours 1 Co at 2.39 Å
O ×4 at 0.8760 0.5247 0.3566; neighbours 2 Te at 1.89–2.30 Å, 1 Ca at 2.35 Å
O ×4 at 0.3371 0.7808 0.2072; neighbours 1 Te at 1.88 Å, 2 Co at 2.08–2.14 Å, 1 Ca at 2.51 Å
O ×4 at 0.2593 0.3159 0.1781; neighbours 1 Te at 1.89 Å, 2 Co at 2.06–2.13 Å, 1 Ca at 2.69 Å
O ×4 at 0.4087 0.5082 0.8227; neighbours 1 Te at 1.85 Å, 2 Co at 2.00–2.09 Å, 1 Ca at 3.14 Å
O ×4 at 0.6953 0.7216 0.6404; neighbours 2 Te at 1.91–2.06 Å, 1 Ca at 2.37 Å
O ×4 at 0.5993 0.4684 0.6982; neighbours 1 Te at 1.87 Å, 2 Co at 2.07–2.14 Å, 1 Ca at 2.87 Å
O ×4 at 0.8564 0.2791 0.1569; neighbours 1 Te at 1.88 Å, 1 Co at 2.04 Å, 1 Ca at 2.35 Å
O ×4 at 0.9953 0.5874 0.1949; neighbours 1 Te at 1.88 Å, 1 Co at 2.08 Å, 2 Ca at 2.41–2.60 Å
Volume 263.6 Å³ per formula unit, formation energy -1.538 eV/atom

---

### AgCdCr4Se8
Space group F-43m (No. 216), 56 atoms in the conventional cell
Cell: a = 10.654 Å
Cr ×16 at 0.8764 0.3764 0.3764; neighbours 6 Se at 2.51–2.54 Å
Cd ×4 at 0.5000 0.5000 0.5000; neighbours 4 Se at 2.57 Å
Ag ×4 at 0.2500 0.7500 0.7500; neighbours 4 Se at 2.55 Å
Se ×16 at 0.1118 0.6118 0.6118; neighbours 3 Cr at 2.51 Å, 1 Ag at 2.55 Å
Se ×16 at 0.6393 0.6393 0.6393; neighbours 3 Cr at 2.54 Å, 1 Cd at 2.57 Å
Volume 302.4 Å³ per formula unit, formation energy -0.639 eV/atom

---

### La9Mn5S21
Space group R3 (No. 146), 210 atoms in the conventional cell
Cell: a = 17.789 Å, c = 17.294 Å
La ×9 at 0.3691 0.4999 0.7440; neighbours 8 S at 2.89–3.12 Å
La ×9 at 0.6980 0.1622 0.0823; neighbours 8 S at 2.87–3.11 Å
La ×9 at 0.6935 0.1636 0.7566; neighbours 8 S at 2.90–3.48 Å
La ×9 at 0.6377 0.5021 0.9151; neighbours 8 S at 2.88–3.18 Å
La ×9 at 0.6388 0.5079 0.5829; neighbours 8 S at 2.89–3.12 Å
La ×9 at 0.9648 0.1635 0.9151; neighbours 8 S at 2.87–3.19 Å
Mn ×9 at 0.6621 0.9986 0.9457; neighbours 4 S at 2.22–2.30 Å
Mn ×9 at 0.9957 0.3302 0.7780; neighbours 4 S at 2.21–2.29 Å
Mn ×3 at 0.6667 0.3333 0.4893; neighbours 6 S at 2.40–2.42 Å
Mn ×3 at 0.6667 0.3333 0.1728; neighbours 6 S at 2.52–2.68 Å
Mn ×3 at 0.6667 0.3333 0.6787; neighbours 6 S at 2.47–2.73 Å
Mn ×3 at 0.6667 0.3333 0.9880; neighbours 6 S at 2.53–2.65 Å
S ×9 at 0.6868 0.2196 0.9180; neighbours 1 Mn at 2.53 Å, 4 La at 2.90–3.06 Å
S ×9 at 0.6833 0.2312 0.5698; neighbours 2 Mn at 2.42–2.73 Å, 4 La at 2.95–3.48 Å
S ×9 at 0.0236 0.8887 0.9087; neighbours 1 Mn at 2.52 Å, 4 La at 2.89–3.12 Å
S ×9 at 0.6458 0.4413 0.0788; neighbours 2 Mn at 2.65–2.68 Å, 4 La at 2.93–3.15 Å
S ×9 at 0.6490 0.4480 0.7420; neighbours 1 Mn at 2.47 Å, 4 La at 2.90–3.18 Å
S ×9 at 0.3108 0.7702 0.7527; neighbours 1 Mn at 2.40 Å, 4 La at 2.91–3.19 Å
S ×9 at 0.6620 0.9978 0.8176; neighbours 1 Mn at 2.22 Å, 3 La at 2.91–2.96 Å
S ×9 at 0.9939 0.3261 0.9840; neighbours 1 Mn at 2.21 Å, 3 La at 2.92–2.97 Å
S ×9 at 0.5492 0.0113 0.9902; neighbours 1 Mn at 2.27 Å, 3 La at 2.90–3.11 Å
S ×9 at 0.5607 0.0265 0.6547; neighbours 1 Mn at 2.28 Å, 3 La at 2.89–2.98 Å
S ×9 at 0.8959 0.6906 0.9918; neighbours 1 Mn at 2.30 Å, 3 La at 2.87–2.97 Å
S ×9 at 0.1041 0.3109 0.8227; neighbours 1 Mn at 2.26 Å, 3 La at 2.89–3.01 Å
S ×9 at 0.7798 0.6471 0.8243; neighbours 1 Mn at 2.28 Å, 3 La at 2.87–3.00 Å
S ×9 at 0.4433 0.9822 0.8225; neighbours 1 Mn at 2.29 Å, 3 La at 2.88–2.99 Å
Volume 789.9 Å³ per formula unit, formation energy -1.839 eV/atom

---

### Mg4Si3
Space group P1 (No. 1), 28 atoms in the conventional cell
Cell: a = 6.668 Å, b = 7.525 Å, c = 12.099 Å, α = 99.78 °, β = 90.14 °, γ = 112.14 °
Mg ×1 at 0.8300 0.1607 0.1119; neighbours 4 Si at 2.62–3.05 Å, 5 Mg at 3.16–3.41 Å
Mg ×1 at 0.0419 0.6748 0.0934; neighbours 4 Si at 2.68–2.92 Å, 6 Mg at 3.04–3.50 Å
Mg ×1 at 0.2406 0.0758 0.4772; neighbours 5 Si at 2.71–2.99 Å, 5 Mg at 3.05–3.49 Å
Mg ×1 at 0.7048 0.5262 0.8456; neighbours 4 Si at 2.72–2.93 Å, 6 Mg at 2.95–3.51 Å
Mg ×1 at 0.2733 0.1322 0.1795; neighbours 5 Si at 2.68–2.88 Å, 5 Mg at 3.09–3.49 Å
Mg ×1 at 0.5005 0.6827 0.0939; neighbours 5 Si at 2.61–2.85 Å, 5 Mg at 2.93–3.51 Å
Mg ×1 at 0.8693 0.1810 0.5820; neighbours 4 Si at 2.80–3.14 Å, 6 Mg at 3.08–3.37 Å
Mg ×1 at 0.1565 0.6332 0.5990; neighbours 5 Si at 2.74–3.05 Å, 5 Mg at 3.14–3.40 Å
Mg ×1 at 0.6528 0.2096 0.3520; neighbours 5 Si at 2.59–3.10 Å, 7 Mg at 2.99–3.21 Å
Mg ×1 at 0.0254 0.5805 0.3353; neighbours 4 Si at 2.64–2.83 Å, 5 Mg at 3.00–3.22 Å
Mg ×1 at 0.9354 0.1354 0.8354; neighbours 3 Si at 2.57–2.77 Å, 5 Mg at 2.86–3.41 Å
Mg ×1 at 0.6545 0.7798 0.6959; neighbours 6 Si at 2.69–3.06 Å, 6 Mg at 2.86–3.35 Å
Mg ×1 at 0.4490 0.5052 0.3690; neighbours 5 Si at 2.64–2.86 Å, 5 Mg at 2.99–3.49 Å
Mg ×1 at 0.8005 0.8620 0.2951; neighbours 5 Si at 2.64–3.01 Å, 8 Mg at 2.93–3.49 Å
Mg ×1 at 0.2470 0.5710 0.8414; neighbours 5 Si at 2.65–2.89 Å, 7 Mg at 3.14–3.50 Å
Mg ×1 at 0.4420 0.0918 0.7420; neighbours 4 Si at 2.71–3.14 Å, 6 Mg at 3.10–3.44 Å
Si ×1 at 0.4975 0.8618 0.4792; neighbours 2 Si at 2.53–2.60 Å, 7 Mg at 2.69–3.10 Å
Si ×1 at 0.6858 0.4479 0.5467; neighbours 2 Si at 2.44 Å, 5 Mg at 2.66–2.93 Å
Si ×1 at 0.2990 0.9495 0.9676; neighbours 3 Si at 2.41–2.44 Å, 4 Mg at 2.73–3.12 Å
Si ×1 at 0.1552 0.3759 0.0103; neighbours 1 Si at 2.39 Å, 5 Mg at 2.57–2.68 Å
Si ×1 at 0.6693 0.4495 0.1820; neighbours 1 Si at 2.49 Å, 8 Mg at 2.76–2.96 Å
Si ×1 at 0.3735 0.8567 0.2807; neighbours 1 Si at 2.53 Å, 7 Mg at 2.60–2.99 Å
Si ×1 at 0.3721 0.3846 0.6594; neighbours 1 Si at 2.44 Å, 6 Mg at 2.71–2.93 Å
Si ×1 at 0.0675 0.8236 0.7948; neighbours 1 Si at 2.42 Å, 6 Mg at 2.71–2.88 Å
Si ×1 at 0.0513 0.2362 0.3458; neighbours 8 Mg at 2.59–3.14 Å
Si ×1 at 0.8362 0.7739 0.4979; neighbours 2 Si at 2.45–2.60 Å, 7 Mg at 2.68–3.05 Å
Si ×1 at 0.4754 0.3043 0.9925; neighbours 3 Si at 2.39–2.49 Å, 4 Mg at 2.72–3.14 Å
Si ×1 at 0.6178 0.8773 0.9303; neighbours 1 Si at 2.41 Å, 6 Mg at 2.61–2.93 Å
Volume 138.2 Å³ per formula unit, formation energy 0.029 eV/atom

---

### NiH4P6N4O18
Space group P-1 (No. 2), 66 atoms in the conventional cell
Cell: a = 7.630 Å, b = 9.542 Å, c = 13.465 Å, α = 92.21 °, β = 91.66 °, γ = 110.49 °
Ni ×1 at 0.5000 0.5000 0.5000; neighbours 4 O at 1.97–2.01 Å
Ni ×1 at 0.0000 0.5000 0.0000; neighbours 4 O at 1.95–2.02 Å
P ×2 at 0.7784 0.0187 0.3758; neighbours 4 O at 1.44–1.61 Å
P ×2 at 0.7305 0.9536 0.8931; neighbours 4 O at 1.44–1.61 Å
P ×2 at 0.0302 0.2875 0.4705; neighbours 4 O at 1.44–1.62 Å
P ×2 at 0.4234 0.6981 0.9379; neighbours 4 O at 1.45–1.63 Å
P ×2 at 0.6817 0.2921 0.3800; neighbours 4 O at 1.45–1.66 Å
P ×2 at 0.7476 0.6493 0.8597; neighbours 4 O at 1.45–1.65 Å
H ×2 at 0.5352 0.6112 0.3762
H ×2 at 0.9561 0.3238 0.9018
H ×2 at 0.0227 0.6120 0.1326
H ×2 at 0.5276 0.4651 0.6458
N ×2 at 0.5487 0.2274 0.8757; neighbours 1 O at 1.33 Å
N ×2 at 0.0208 0.6792 0.3450; neighbours 1 O at 1.34 Å
N ×2 at 0.8316 0.1117 0.1999; neighbours 1 O at 1.35 Å
N ×2 at 0.7193 0.9240 0.7026; neighbours 1 O at 1.34 Å
O ×2 at 0.5159 0.7114 0.0497; neighbours 1 N at 1.33 Å, 1 P at 1.63 Å
O ×2 at 0.9409 0.2262 0.5746; neighbours 1 N at 1.34 Å, 1 P at 1.62 Å
O ×2 at 0.6512 0.1137 0.3902; neighbours 2 P at 1.55–1.65 Å
O ×2 at 0.8172 0.8293 0.8892; neighbours 2 P at 1.55–1.64 Å
O ×2 at 0.8093 0.0764 0.9658; neighbours 1 P at 1.44 Å
O ×2 at 0.7249 0.8772 0.4220; neighbours 1 P at 1.44 Å
O ×2 at 0.5665 0.3259 0.4568; neighbours 1 P at 1.47 Å, 1 Ni at 1.97 Å
O ×2 at 0.8260 0.5856 0.9405; neighbours 1 P at 1.48 Å, 1 Ni at 1.95 Å
O ×2 at 0.9827 0.1339 0.4102; neighbours 2 P at 1.57–1.60 Å
O ×2 at 0.5114 0.8627 0.9022; neighbours 2 P at 1.58–1.60 Å
O ×2 at 0.9017 0.3638 0.4238; neighbours 2 P at 1.54–1.66 Å
O ×2 at 0.5244 0.6049 0.8849; neighbours 2 P at 1.54–1.65 Å
O ×2 at 0.6743 0.3272 0.2764; neighbours 1 P at 1.45 Å
O ×2 at 0.7637 0.6208 0.7544; neighbours 1 P at 1.45 Å
O ×2 at 0.7411 0.0162 0.7832; neighbours 1 N at 1.34 Å, 1 P at 1.61 Å
O ×2 at 0.7967 0.9946 0.2584; neighbours 1 N at 1.35 Å, 1 P at 1.61 Å
O ×2 at 0.7800 0.3576 0.0672; neighbours 1 P at 1.45 Å, 1 Ni at 2.02 Å
O ×2 at 0.7745 0.6183 0.5207; neighbours 1 P at 1.44 Å, 1 Ni at 2.01 Å
Volume 458.3 Å³ per formula unit, formation energy -1.077 eV/atom

Relaxed crystal structure (±0.03 eV/atom)

### K2TeBr6
Space group Fm-3m (No. 225), 36 atoms in the conventional cell
Cell: a = 10.548 Å
K ×8 at 0.7500 0.2500 0.7500
Te ×4 at 0.0000 0.5000 0.0000
Br ×24 at 0.0000 0.0000 0.2462
Volume 293.4 Å³ per formula unit, formation energy -1.095 eV/atom